Relaxed crystal structures (computed, machine-learned potential, ±5 kJ/mol per atom)

Y2RhZn
Space group Fm-3m (No. 225), 16 atoms in the conventional cell
Cell: a = 6.944 Å
Y ×8 at 0.2500 0.2500 0.2500; neighbours 4 Zn at 3.01 Å, 4 Rh at 3.01 Å, 6 Y at 3.47 Å
Zn ×4 at 0.0000 0.0000 0.5000; neighbours 8 Y at 3.01 Å
Rh ×4 at 0.0000 0.0000 0.0000; neighbours 8 Y at 3.01 Å
Volume 83.7 Å³ per formula unit, formation energy -223 kJ/mol
Same arrangement of atoms: Pm2PtAu, Ca2MgGa, Sr2AgSb, Pu2HgGe

YRh2Zn
Space group Fm-3m (No. 225), 16 atoms in the conventional cell
Cell: a = 6.387 Å
Y ×4 at 0.5000 0.0000 0.0000; neighbours 8 Rh at 2.77 Å, 6 Zn at 3.19 Å, 12 Y at 4.52 Å
Zn ×4 at 0.5000 0.0000 0.5000; neighbours 8 Rh at 2.77 Å, 6 Y at 3.19 Å
Rh ×8 at 0.7500 0.2500 0.7500; neighbours 4 Y at 2.77 Å, 4 Zn at 2.77 Å, 6 Rh at 3.19 Å
Volume 65.1 Å³ per formula unit, formation energy -247 kJ/mol
Same arrangement of atoms: TbRh2Sn, TbPd2Cd, YbZrIr2

YbRh
Space group Pm-3m (No. 221), 2 atoms in the conventional cell
Cell: a = 3.334 Å
Yb ×1 at 0.5000 0.5000 0.5000; neighbours 8 Rh at 2.89 Å, 6 Yb at 3.33 Å
Rh ×1 at 0.0000 0.0000 0.0000; neighbours 8 Yb at 2.89 Å, 6 Rh at 3.33 Å
Volume 37.0 Å³ per formula unit, formation energy -119 kJ/mol
Same arrangement of atoms: YbRu, TiCu, ScCo, CuAl

Yb2RhZn
Space group Fm-3m (No. 225), 16 atoms in the conventional cell
Cell: a = 6.856 Å
Yb ×8 at 0.2500 0.7500 0.7500; neighbours 4 Rh at 2.97 Å, 4 Zn at 2.97 Å, 6 Yb at 3.43 Å
Zn ×4 at 0.5000 0.0000 0.5000; neighbours 8 Yb at 2.97 Å
Rh ×4 at 0.0000 0.5000 0.0000; neighbours 8 Yb at 2.97 Å
Volume 80.6 Å³ per formula unit, formation energy -137 kJ/mol
Same arrangement of atoms: Na2HgTe, Ho2RhZn, BeSc2Os, MgLa2Tl

YbZrRh2
Space group Fm-3m (No. 225), 16 atoms in the conventional cell
Cell: a = 6.592 Å
Yb ×4 at 0.5000 0.0000 0.0000; neighbours 8 Rh at 2.85 Å, 6 Zr at 3.30 Å, 12 Yb at 4.66 Å
Zr ×4 at 0.0000 0.0000 0.0000; neighbours 8 Rh at 2.85 Å, 6 Yb at 3.30 Å
Rh ×8 at 0.2500 0.2500 0.2500; neighbours 4 Zr at 2.85 Å, 4 Yb at 2.85 Å, 6 Rh at 3.30 Å
Volume 71.6 Å³ per formula unit, formation energy -266 kJ/mol
Same arrangement of atoms: YRh2Zn, HoRu2Sn

RhZn13
Space group C2/m (No. 12), 28 atoms in the conventional cell
Cell: a = 10.877 Å, b = 7.472 Å, c = 5.123 Å, β = 101.11 °
Zn ×2 at 0.5000 0.5000 0.0000; neighbours 2 Rh at 2.56 Å, 10 Zn at 2.72–2.85 Å
Zn ×8 at 0.4200 0.8041 0.6754; neighbours 10 Zn at 2.58–2.93 Å, 1 Rh at 2.65 Å
Zn ×8 at 0.6791 0.3192 0.8027; neighbours 10 Zn at 2.52–2.92 Å, 1 Rh at 2.62 Å
Zn ×4 at 0.7781 0.0000 0.6349; neighbours 10 Zn at 2.56–2.83 Å, 1 Rh at 2.64 Å
Zn ×4 at 0.6121 0.0000 0.9287; neighbours 10 Zn at 2.56–2.77 Å
Rh ×2 at 0.5000 0.5000 0.5000; neighbours 12 Zn at 2.56–2.65 Å
Volume 204.3 Å³ per formula unit, formation energy -198 kJ/mol

RhZn3
Space group P6_3/mmc (No. 194), 8 atoms in the conventional cell
Cell: a = 5.374 Å, c = 4.357 Å
Zn ×6 at 0.1694 0.3387 0.2500; neighbours 8 Zn at 2.64–2.73 Å, 4 Rh at 2.66–2.69 Å
Rh ×2 at 0.3333 0.6667 0.7500; neighbours 12 Zn at 2.66–2.69 Å
Volume 54.5 Å³ per formula unit, formation energy -135 kJ/mol
Same arrangement of atoms: Mg3Fe, Er3Pb, CaNd3, CaEu3

Rh3Zn
Space group I4/mmm (No. 139), 8 atoms in the conventional cell
Cell: a = 3.781 Å, c = 7.564 Å
Zn ×2 at 0.0000 0.0000 0.0000; neighbours 12 Rh at 2.67 Å
Rh ×4 at 0.0000 0.5000 0.2500; neighbours 8 Rh at 2.67 Å, 4 Zn at 2.67 Å
Rh ×2 at 0.0000 0.0000 0.5000; neighbours 4 Zn at 2.67 Å, 8 Rh at 2.67 Å
Volume 54.1 Å³ per formula unit, formation energy -71 kJ/mol
Same arrangement of atoms: MgTi3, MnTl3, Rh3Si, Sm3Dy